# Crystal structures of NaHo3 (computed, from a machine-learned potential, ±7 meV/atom)

a) Fm-3m, 122.8 Å³ per formula unit, relative energy 12 meV/atom; a = 7.890 Å
   Na (0.000, 0.500, 0.500): 14 Ho at 3.42–3.95 Å
   Ho (0.250, 0.250, 0.250): 10 Ho at 3.42–3.95 Å, 4 Na at 3.42 Å
   Ho (0.500, 0.000, 0.000): 8 Ho at 3.42 Å, 6 Na at 3.95 Å

b) Pm-3m, 123.5 Å³ per formula unit, relative energy 4 meV/atom; a = 4.979 Å
   Na (0.500, 0.500, 0.500): 12 Ho at 3.52 Å
   Ho (0.500, 0.000, 0.000): 4 Na at 3.52 Å, 8 Ho at 3.52 Å

c) I4/mmm, 123.6 Å³ per formula unit, relative energy 0 meV/atom; a = 4.893 Å, c = 10.327 Å
   Na (0.500, 0.500, 0.500): 12 Ho at 3.46–3.56 Å
   Ho (0.500, 0.000, 0.750): 8 Ho at 3.46–3.56 Å, 4 Na at 3.56 Å
   Ho (0.500, 0.500, 0.000): 4 Na at 3.46 Å, 8 Ho at 3.56 Å

# Crystal structures of NaHoF4 (±0.9 kcal/mol)

A) P4/mmm, 77.7 Å³ per formula unit, energy above the lowest 0.1 kcal/mol
   Na: 8 F at 2.39 Å
   Ho: 8 F at 2.27 Å
   F: 2 Ho at 2.27 Å, 2 Na at 2.39 Å
B) I4_1/amd, 77.6 Å³ per formula unit, energy above the lowest 0.0 kcal/mol
   Na: 8 F at 2.39 Å
   Ho: 8 F at 2.27 Å
   F: 2 Ho at 2.27 Å, 2 Na at 2.39 Å

# Crystal structures of NaHoO2 (±7 meV/atom)

a) R-3m, 54.5 Å³ per formula unit, energy above the lowest 9 meV/atom
   Na: 6 O at 2.51 Å
   Ho: 6 O at 2.27 Å
   O: 3 Ho at 2.27 Å, 3 Na at 2.51 Å

b) I4_1/amd, 53.3 Å³ per formula unit, energy above the lowest 4 meV/atom
   Na: 6 O at 2.30–2.83 Å
   Ho: 6 O at 2.27–2.30 Å
   O: 3 Ho at 2.27–2.30 Å, 3 Na at 2.30–2.83 Å

c) C2/c, 53.6 Å³ per formula unit, energy above the lowest 0 meV/atom
   Na: 6 O at 2.40–2.69 Å
   Na: 6 O at 2.37–2.68 Å
   Ho: 6 O at 2.27–2.29 Å
   Ho: 6 O at 2.28 Å
   O: 3 Ho at 2.28 Å, 3 Na at 2.39–2.68 Å
   O: 3 Ho at 2.27–2.29 Å, 3 Na at 2.37–2.69 Å